## Mixtures of solids and their lowest-energy products at 0 K (computed, from a machine-learned potential)

4 TlBr3 + 3 Zr -> Tl + 3 TlBr + 3 ZrBr3   -15.55 ± 0.4 eV
PbS + RuS2: no products of lower energy found